# Na3HfTiSi2PO12 polymorphs (computed, machine-learned potential, ±3 kcal/mol)

1) P1, 250.2 Å³ per formula unit, relative energy 0.0 kcal/mol
   Na: 6 to 8 O at 2.30–3.04 Å
   Hf: 6 O at 1.97–2.21 Å
   Ti: 6 O at 1.80–2.25 Å
   Si: 4 O at 1.60–1.66 Å
   P: 4 O at 1.52–1.54 Å
   O: 0 to 1 Si at 1.60–1.66 Å, 0 to 1 Hf at 1.97–2.21 Å, 0 to 3 Na at 2.30–3.04 Å, 0 to 1 Ti at 1.80–2.25 Å, 0 to 1 P at 1.52–1.54 Å

2) P1, 249.5 Å³ per formula unit, relative energy 2.2 kcal/mol
   Na: 6 to 8 O at 2.31–3.04 Å
   Hf: 6 O at 1.95–2.20 Å
   Ti: 6 O at 1.81–2.14 Å
   Si: 4 O at 1.61–1.65 Å
   P: 4 O at 1.52–1.55 Å
   O: 0 to 1 P at 1.52–1.55 Å, 0 to 1 Ti at 1.81–2.14 Å, 1 to 3 Na at 2.31–3.04 Å, 0 to 1 Si at 1.61–1.65 Å, 0 to 1 Hf at 1.95–2.20 Å

* * *

# HfTiO4 polymorphs (±0.9 kcal/mol)

a) P2_12_12, 66.8 Å³ per formula unit, relative energy 2.2 kcal/mol; a = 4.692 Å, b = 5.072 Å, c = 5.612 Å
   Hf: 6 O at 2.01–2.18 Å
   Ti: 6 O at 1.88–2.04 Å
   O: 1 to 2 Hf at 2.01–2.18 Å, 1 to 2 Ti at 1.88–2.04 Å

b) P1, 66.4 Å³ per formula unit, relative energy 0.0 kcal/mol; a = 4.744 Å, b = 5.571 Å, c = 10.058 Å, α = 90.3 °, β = 91.4 °, γ = 90.1 °
   Hf: 6 to 7 O at 2.01–2.95 Å
   Ti: 6 O at 1.85–2.20 Å
   O: 0 to 3 Ti at 1.85–2.20 Å, 0 to 3 Hf at 2.01–2.95 Å